LaFeO3 polymorphs (computed, machine-learned potential, ±0.8 kcal/mol)

A) Pm-3m, 59.2 Å³ per formula unit, relative energy 8.1 kcal/mol; a = 3.898 Å
   La (0.500, 0.500, 0.500): 12 O at 2.76 Å
   Fe (0.000, 0.000, 0.000): 6 O at 1.95 Å
   O (0.000, 0.000, 0.500): 2 Fe at 1.95 Å, 4 La at 2.76 Å
B) R-3c, 59.7 Å³ per formula unit, relative energy 0.9 kcal/mol; a = 5.570 Å, c = 13.334 Å
   La (0.333, 0.667, 0.917): 12 O at 2.41–3.16 Å
   Fe (0.333, 0.667, 0.167): 6 O at 1.99 Å
   O (0.235, 0.333, 0.083): 2 Fe at 1.99 Å, 4 La at 2.41–3.16 Å
C) Pnma, 73.5 Å³ per formula unit, relative energy 16.3 kcal/mol; a = 6.686 Å, b = 10.899 Å, c = 4.033 Å
   La (0.500, 0.500, 0.000): 8 O at 2.41–2.75 Å
   Fe (0.809, 0.250, 0.922): 4 O at 1.85–1.96 Å
   O (0.665, 0.915, 0.521): 1 Fe at 1.85 Å, 3 La at 2.41–2.55 Å
   O (0.515, 0.250, 0.913): 2 Fe at 1.93–1.96 Å, 2 La at 2.75 Å
D) Pnma, 60.1 Å³ per formula unit, relative energy 0.0 kcal/mol; a = 5.562 Å, b = 7.820 Å, c = 5.523 Å
   La (0.964, 0.750, 0.007): 12 O at 2.41–3.31 Å
   Fe (0.000, 0.500, 0.500): 6 O at 2.00 Å
   O (0.286, 0.460, 0.715): 2 Fe at 2.00 Å, 4 La at 2.44–3.31 Å
   O (0.485, 0.250, 0.075): 2 Fe at 2.00 Å, 4 La at 2.41–3.15 Å

LaFeTeO6 polymorphs (±7 meV/atom)

a) Pc, 114.4 Å³ per formula unit, energy above the lowest 158 meV/atom; a = 5.461 Å, b = 5.450 Å, c = 9.427 Å, β = 125.4 °
   La: 12 O at 2.42–3.10 Å, 1 Te at 3.26 Å
   Fe: 6 O at 1.97–2.02 Å
   Te: 6 O at 1.90–1.91 Å, 1 La at 3.26 Å
   O: 1 Te at 1.90–1.91 Å, 1 Fe at 1.97–2.02 Å, 2 La at 2.42–3.10 Å
b) P-31c, 120.6 Å³ per formula unit, energy above the lowest 0 meV/atom; a = 5.194 Å, c = 10.324 Å
   La: 6 O at 2.45 Å
   Fe: 6 O at 2.01 Å
   Te: 6 O at 1.92 Å
   O: 1 Te at 1.92 Å, 1 Fe at 2.01 Å, 1 La at 2.45 Å